## Crystal structures (calculated, machine-learned potential, ±3 kJ/mol per atom)

### BaLa5Cr5TiO18
Space group P3 (No. 143), 60 atoms in the conventional cell
Cell: a = 5.532 Å, c = 26.628 Å
Ba ×1; neighbours 12 O at 2.64–2.89 Å
Ba ×1; neighbours 12 O at 2.64–2.89 Å
La ×1; neighbours 12 O at 2.51–3.02 Å
La ×1; neighbours 12 O at 2.47–3.07 Å
La ×1; neighbours 12 O at 2.42–3.11 Å
La ×1; neighbours 12 O at 2.42–3.11 Å
La ×1; neighbours 12 O at 2.43–3.10 Å
La ×1; neighbours 12 O at 2.42–3.11 Å
La ×1; neighbours 12 O at 2.42–3.11 Å
La ×1; neighbours 12 O at 2.44–3.10 Å
La ×1; neighbours 12 O at 2.42–3.11 Å
La ×1; neighbours 12 O at 2.43–3.10 Å
Ti ×1; neighbours 6 O at 1.93–1.98 Å
Ti ×1; neighbours 6 O at 1.91–1.99 Å
Cr ×1; neighbours 6 O at 1.97 Å
Cr ×1; neighbours 6 O at 1.98 Å
Cr ×1; neighbours 6 O at 1.97–1.98 Å
Cr ×1; neighbours 6 O at 1.97 Å
Cr ×1; neighbours 6 O at 1.97 Å
Cr ×1; neighbours 6 O at 1.97 Å
Cr ×1; neighbours 6 O at 1.97 Å
Cr ×1; neighbours 6 O at 1.97 Å
Cr ×1; neighbours 6 O at 1.97–1.99 Å
Cr ×1; neighbours 6 O at 1.97 Å
O ×3; neighbours 1 Ti at 1.91 Å, 1 Cr at 1.99 Å, 2 Ba at 2.64–2.89 Å, 2 La at 2.75–2.85 Å
O ×3; neighbours 1 Ti at 1.98 Å, 1 Cr at 1.98 Å, 2 La at 2.51–3.02 Å, 2 Ba at 2.76–2.82 Å
O ×3; neighbours 2 Cr at 1.97 Å, 4 La at 2.43–3.10 Å
O ×3; neighbours 1 Cr at 1.98 Å, 1 Ti at 1.99 Å, 3 La at 2.47–3.07 Å, 1 Ba at 2.86 Å
O ×3; neighbours 2 Cr at 1.97 Å, 4 La at 2.42–3.11 Å
O ×3; neighbours 2 Cr at 1.97 Å, 4 La at 2.42–3.11 Å
O ×3; neighbours 2 Cr at 1.97 Å, 4 La at 2.42–3.11 Å
O ×3; neighbours 2 Cr at 1.97 Å, 4 La at 2.42–3.11 Å
O ×3; neighbours 2 Cr at 1.97 Å, 4 La at 2.43–3.10 Å
O ×3; neighbours 2 Cr at 1.97 Å, 4 La at 2.42–3.11 Å
O ×3; neighbours 1 Ti at 1.93 Å, 1 Cr at 1.99 Å, 2 Ba at 2.64–2.89 Å, 2 La at 2.68–2.83 Å
O ×3; neighbours 2 Cr at 1.97 Å, 3 La at 2.44–3.10 Å, 1 Ba at 2.82 Å
Volume 352.9 Å³ per formula unit, formation energy -9284 kJ/mol

### BaLa4Cr4TiO15
Space group Cmmm (No. 65), 50 atoms in the conventional cell
Cell: a = 5.510 Å, b = 27.364 Å, c = 3.882 Å
Ba ×2; neighbours 12 O at 2.75–2.87 Å
La ×4; neighbours 12 O at 2.64–2.82 Å
La ×4; neighbours 12 O at 2.59–2.76 Å
Ti ×2; neighbours 6 O at 1.93 Å
Cr ×4; neighbours 6 O at 1.94–1.97 Å
Cr ×4; neighbours 6 O at 1.93 Å
O ×2; neighbours 2 Ti at 1.94 Å, 2 Ba at 2.75 Å, 2 La at 2.82 Å
O ×4; neighbours 2 Cr at 1.93 Å, 4 La at 2.75 Å
O ×4; neighbours 2 Cr at 1.94 Å, 3 La at 2.59–2.76 Å, 1 Ba at 2.87 Å
O ×4; neighbours 2 Cr at 1.94 Å, 4 La at 2.64–2.76 Å
O ×8; neighbours 1 Ti at 1.93 Å, 1 Cr at 1.97 Å, 2 La at 2.72 Å, 2 Ba at 2.81 Å
O ×8; neighbours 2 Cr at 1.94 Å, 4 La at 2.71–2.73 Å
Volume 292.7 Å³ per formula unit, formation energy -7702 kJ/mol

### BaLa2Cr2TiO9
Space group Cmmm (No. 65), 90 atoms in the conventional cell
Cell: a = 5.530 Å, b = 49.445 Å, c = 3.897 Å
Ba ×4; neighbours 12 O at 2.77–2.86 Å
Ba ×2; neighbours 12 O at 2.77–2.89 Å
La ×4; neighbours 12 O at 2.67–2.77 Å
La ×4; neighbours 12 O at 2.59–2.77 Å
La ×4; neighbours 12 O at 2.68–2.77 Å
Ti ×4; neighbours 6 O at 1.93–1.99 Å
Ti ×2; neighbours 6 O at 1.95–1.98 Å
Cr ×4; neighbours 6 O at 1.94–1.97 Å
Cr ×4; neighbours 6 O at 1.93–1.95 Å
Cr ×4; neighbours 6 O at 1.93 Å
O ×4; neighbours 2 Cr at 1.95 Å, 3 La at 2.59–2.77 Å, 1 Ba at 2.86 Å
O ×8; neighbours 2 Ti at 1.98 Å, 4 Ba at 2.78 Å
O ×8; neighbours 1 Ti at 1.93 Å, 1 Cr at 1.97 Å, 2 La at 2.72 Å, 2 Ba at 2.81 Å
O ×8; neighbours 2 Cr at 1.93 Å, 4 La at 2.75 Å
O ×8; neighbours 2 Cr at 1.94 Å, 4 La at 2.73–2.74 Å
O ×4; neighbours 2 Cr at 1.94 Å, 4 La at 2.74 Å
O ×4; neighbours 2 Ti at 1.95 Å, 1 La at 2.74 Å, 3 Ba at 2.77–2.89 Å
O ×2; neighbours 2 Ti at 1.95 Å, 4 Ba at 2.77–2.84 Å
O ×4; neighbours 2 Cr at 1.95 Å, 4 La at 2.67–2.77 Å
O ×4; neighbours 2 Cr at 1.95 Å, 4 La at 2.68–2.77 Å
Volume 177.6 Å³ per formula unit, formation energy -4675 kJ/mol